Crystal structure (calculated, ±1.2 kcal/mol per atom)

### Fe3SbN
Space group Pm-3m (No. 221), 5 atoms in the conventional cell
Cell: a = 3.932 Å
Fe ×3; neighbours 2 N at 1.97 Å, 4 Sb at 2.78 Å
Sb ×1; neighbours 12 Fe at 2.78 Å
N ×1; neighbours 6 Fe at 1.97 Å
Volume 60.8 Å³ per formula unit, formation energy 6 kcal/mol
Same arrangement of atoms: CsKO3, PrTiO3, RbCdO3, CsTlF3

---

Crystal structures (±0.05 eV per atom)

Fe4N2Se3
Space group Pnma (No. 62), 36 atoms in the conventional cell
Cell: a = 5.860 Å, b = 10.159 Å, c = 8.392 Å
Fe ×4 at 0.0618 0.7500 0.3658; neighbours 2 N at 1.96 Å, 1 Fe at 2.56 Å, 5 Se at 2.60–2.95 Å
Fe ×4 at 0.2468 0.7500 0.9219; neighbours 2 N at 1.77 Å, 2 Se at 2.34–2.40 Å, 1 Fe at 2.56 Å
Fe ×8 at 0.1926 0.9636 0.5636; neighbours 2 N at 1.84 Å, 4 Se at 2.48–2.56 Å, 1 Fe at 2.60 Å
Se ×4 at 0.3520 0.7500 0.6534; neighbours 5 Fe at 2.34–2.95 Å
Se ×8 at 0.0616 0.0611 0.8244; neighbours 5 Fe at 2.48–2.95 Å
N ×8 at 0.0748 0.1214 0.4893; neighbours 4 Fe at 1.77–1.96 Å
Volume 124.9 Å³ per formula unit, formation energy 0.16 eV per formula unit

Fe3SiN4
Space group Pmn2_1 (No. 31), 16 atoms in the conventional cell
Cell: a = 6.422 Å, b = 5.398 Å, c = 5.546 Å
Fe ×4 at 0.2415 0.1579 0.3115; neighbours 4 N at 1.91–2.08 Å, 1 Fe at 2.64 Å
Fe ×2 at 0.0000 0.3432 0.9716; neighbours 4 N at 1.90–2.03 Å, 2 Fe at 2.64 Å
Si ×2 at 0.5000 0.3395 0.9795; neighbours 4 N at 1.72–1.77 Å
N ×4 at 0.2294 0.8281 0.4380; neighbours 1 Si at 1.74 Å, 3 Fe at 1.91–2.08 Å
N ×2 at 0.0000 0.3790 0.3358; neighbours 1 Si at 1.72 Å, 3 Fe at 1.96–2.03 Å
N ×2 at 0.0000 0.6473 0.7992; neighbours 1 Si at 1.77 Å, 3 Fe at 1.90–1.97 Å
Volume 96.1 Å³ per formula unit, formation energy -1.27 eV per formula unit

Fe3SiN4
Space group Pnma (No. 62), 32 atoms in the conventional cell
Cell: a = 10.862 Å, b = 6.324 Å, c = 5.171 Å
Fe ×8 at 0.6653 0.0059 0.8206; neighbours 4 N at 1.96–2.01 Å, 1 Fe at 2.67 Å
Fe ×4 at 0.4205 0.2500 0.8116; neighbours 4 N at 1.96–2.04 Å, 2 Fe at 2.67 Å
Si ×4 at 0.5860 0.2500 0.3199; neighbours 4 N at 1.74 Å
N ×4 at 0.5851 0.2500 0.6575; neighbours 1 Si at 1.75 Å, 3 Fe at 1.96 Å
N ×4 at 0.4359 0.2500 0.2052; neighbours 1 Si at 1.74 Å, 3 Fe at 1.96–2.04 Å
N ×8 at 0.6637 0.0272 0.2082; neighbours 1 Si at 1.74 Å, 3 Fe at 1.96–2.01 Å
Volume 88.8 Å³ per formula unit, formation energy -2.02 eV per formula unit

FeSiN2
Space group Pbca (No. 61), 64 atoms in the conventional cell
Cell: a = 5.073 Å, b = 10.109 Å, c = 13.134 Å
Fe ×8 at 0.7092 0.4702 0.4377; neighbours 4 N at 2.00–2.18 Å
Fe ×8 at 0.7782 0.7610 0.3111; neighbours 4 N at 2.02–2.33 Å
Si ×8 at 0.6695 0.5296 0.1869; neighbours 4 N at 1.73 Å
Si ×8 at 0.7857 0.7852 0.0613; neighbours 4 N at 1.73–1.75 Å
N ×8 at 0.6566 0.9824 0.2946; neighbours 2 Si at 1.73 Å, 2 Fe at 2.00–2.33 Å
N ×8 at 0.6269 0.7716 0.4533; neighbours 2 Si at 1.73–1.75 Å, 2 Fe at 2.02–2.18 Å
N ×8 at 0.7110 0.9515 0.0788; neighbours 2 Si at 1.73 Å, 2 Fe at 2.02–2.15 Å
N ×8 at 0.6788 0.7010 0.1696; neighbours 2 Si at 1.74 Å, 2 Fe at 2.02–2.14 Å
Volume 42.1 Å³ per formula unit, formation energy -2.56 eV per formula unit